Relaxed crystal structure (computed, from a machine-learned potential, ±5 kJ/mol per atom)

CaGe2
Space group R-3m (No. 166), 9 atoms in the conventional cell
Cell: a = 3.956 Å, c = 15.699 Å
Ca ×3 at 0.0000 0.0000 0.0000; neighbours 8 Ge at 3.08–3.17 Å, 6 Ca at 3.96 Å
Ge ×6 at 0.6667 0.3333 0.1314; neighbours 3 Ge at 2.54 Å, 4 Ca at 3.08–3.17 Å
Volume 70.9 Å³ per formula unit, formation energy -144 kJ/mol